Relaxed crystal structures (computed, machine-learned potential, ±5 kJ/mol per atom)

CeCuGa3
Space group I4mm (No. 107), 10 atoms in the conventional cell
Cell: a = 4.217 Å, c = 10.331 Å
Ce ×2 at 0.0000 0.0000 0.8006; neighbours 12 Ga at 3.14–3.33 Å, 5 Cu at 3.29–3.79 Å, 4 Ce at 4.22 Å
Ga ×4 at 0.5000 0.0000 0.5506; neighbours 2 Cu at 2.43 Å, 6 Ga at 2.65–2.98 Å, 4 Ce at 3.33 Å
Ga ×2 at 0.5000 0.5000 0.7059; neighbours 1 Cu at 2.36 Å, 4 Ga at 2.65 Å, 4 Ce at 3.14 Å
Cu ×2 at 0.5000 0.5000 0.9341; neighbours 5 Ga at 2.36–2.43 Å, 5 Ce at 3.29–3.79 Å
Volume 91.8 Å³ per formula unit, formation energy -304 kJ/mol
Same arrangement of atoms: CeCuAl3, DyNiGa3, CeNiGa3, NdNiGa3

Ce2CuGa12
Space group P4/nbm (No. 125), 30 atoms in the conventional cell, origin choice 2
Cell: a = 6.070 Å, c = 15.220 Å
Ce ×4 at 0.7500 0.2500 0.7540; neighbours 16 Ga at 3.15–3.95 Å, 1 Cu at 3.74 Å, 4 Ce at 4.29 Å
Ga ×8 at 0.4237 0.9237 0.4287; neighbours 6 Ga at 2.53–3.03 Å, 2 Ce at 3.15–3.95 Å
Ga ×4 at 0.2500 0.2500 0.1811; neighbours 5 Ga at 2.44–2.59 Å, 4 Ce at 3.19 Å
Ga ×4 at 0.2500 0.2500 0.3411; neighbours 5 Ga at 2.44–2.61 Å, 4 Ce at 3.36 Å
Ga ×8 at 0.0005 0.5005 0.9144; neighbours 2 Cu at 2.51 Å, 7 Ga at 2.59–3.04 Å, 2 Ce at 3.25 Å
Cu ×2 at 0.2500 0.7500 0.0000; neighbours 8 Ga at 2.51 Å, 2 Ce at 3.74 Å
Volume 280.4 Å³ per formula unit, formation energy -627 kJ/mol
Same arrangement of atoms: Nd2NiGa12, Nd2PdGa12, Sm2PdGa12, Ce2PdGa12

CeCu4Ga
Space group Cmmm (No. 65), 12 atoms in the conventional cell
Cell: a = 5.121 Å, b = 8.813 Å, c = 4.169 Å
Ce ×2 at 0.0000 0.0000 0.5000; neighbours 14 Cu at 2.91–3.29 Å, 4 Ga at 3.30 Å, 6 Ce at 4.17–5.10 Å
Ga ×2 at 0.0000 0.5000 0.0000; neighbours 8 Cu at 2.55–2.56 Å, 4 Ce at 3.30 Å
Cu ×4 at 0.0000 0.3307 0.5000; neighbours 7 Cu at 2.55–2.98 Å, 2 Ga at 2.56 Å, 3 Ce at 2.91–2.96 Å
Cu ×4 at 0.7500 0.2500 0.0000; neighbours 6 Cu at 2.55 Å, 2 Ga at 2.55 Å, 4 Ce at 3.29 Å
Volume 94.1 Å³ per formula unit, formation energy -177 kJ/mol

Ce2Cu3Ga5
Space group P-4m2 (No. 115), 10 atoms in the conventional cell
Cell: a = 4.210 Å, c = 10.147 Å
Ce ×2 at 0.5000 0.0000 0.7436; neighbours 12 Ga at 3.21–3.99 Å, 6 Cu at 3.25–3.35 Å, 4 Ce at 4.21 Å
Ga ×2 at 0.0000 0.5000 0.8630; neighbours 3 Ga at 2.47–2.52 Å, 2 Cu at 2.52 Å, 5 Ce at 3.21–3.99 Å
Ga ×2 at 0.5000 0.0000 0.3806; neighbours 4 Cu at 2.43 Å, 1 Ga at 2.47 Å, 5 Ce at 3.23–3.68 Å
Ga ×1 at 0.5000 0.5000 0.0000; neighbours 4 Ga at 2.52 Å, 4 Cu at 2.98 Å, 4 Ce at 3.35 Å
Cu ×1 at 0.0000 0.0000 0.5000; neighbours 4 Ga at 2.43 Å, 4 Cu at 2.98 Å, 4 Ce at 3.25 Å
Cu ×1 at 0.0000 0.0000 0.0000; neighbours 8 Ga at 2.52–2.98 Å, 4 Ce at 3.35 Å
Cu ×1 at 0.5000 0.5000 0.5000; neighbours 4 Ga at 2.43 Å, 4 Cu at 2.98 Å, 4 Ce at 3.25 Å
Volume 179.8 Å³ per formula unit, formation energy -536 kJ/mol
Same arrangement of atoms: Nd2Cu3Ga5

Ce2Cu3Ge3
Space group Amm2 (No. 38), 16 atoms in the conventional cell
Cell: a = 4.141 Å, b = 4.105 Å, c = 17.478 Å
Ce ×2 at 0.0000 0.0000 0.8342; neighbours 8 Cu at 3.10–3.37 Å, 6 Ge at 3.14–3.21 Å, 6 Ce at 4.10–4.17 Å
Ce ×2 at 0.5000 0.0000 0.6272; neighbours 8 Ge at 3.10–3.36 Å, 7 Cu at 3.19–3.90 Å, 6 Ce at 4.10–4.17 Å
Cu ×2 at 0.0000 0.5000 0.7011; neighbours 3 Ge at 2.35 Å, 6 Ce at 3.10–3.19 Å
Cu ×2 at 0.5000 0.0000 0.9865; neighbours 6 Ge at 2.50–2.92 Å, 2 Cu at 2.51 Å, 4 Ce at 3.20–3.37 Å
Cu ×2 at 0.5000 0.5000 0.9043; neighbours 3 Ge at 2.41 Å, 2 Cu at 2.51 Å, 5 Ce at 3.16–3.90 Å
Ge ×2 at 0.0000 0.5000 0.5666; neighbours 3 Cu at 2.35–2.50 Å, 2 Ge at 2.60 Å, 4 Ce at 3.10 Å
Ge ×2 at 0.0000 0.5000 0.9754; neighbours 6 Cu at 2.41–2.92 Å, 2 Ge at 2.60 Å, 4 Ce at 3.21–3.36 Å
Ge ×2 at 0.5000 0.5000 0.7667; neighbours 3 Cu at 2.37–2.41 Å, 6 Ce at 3.14–3.19 Å
Volume 148.5 Å³ per formula unit, formation energy -437 kJ/mol

Ce2CuGe6
Space group Cm (No. 8), 18 atoms in the conventional cell
Cell: a = 21.478 Å, b = 4.038 Å, c = 4.230 Å, β = 90.54 °
Ce ×2 at 0.6695 0.0000 0.9932; neighbours 4 Cu at 3.08–3.27 Å, 10 Ge at 3.10–3.46 Å, 6 Ce at 4.04–4.23 Å
Ce ×2 at 0.5028 0.5000 0.9842; neighbours 10 Ge at 3.05–3.27 Å, 6 Ce at 4.04–4.23 Å
Cu ×2 at 0.7271 0.5000 0.4625; neighbours 5 Ge at 2.35–2.50 Å, 4 Ce at 3.08–3.27 Å
Ge ×2 at 0.7842 0.5000 0.9807; neighbours 2 Cu at 2.39–2.50 Å, 3 Ge at 2.46–2.68 Å, 2 Ce at 3.19 Å
Ge ×2 at 0.7858 0.0000 0.5635; neighbours 2 Cu at 2.42 Å, 3 Ge at 2.45–2.68 Å, 2 Ce at 3.10–3.46 Å
Ge ×2 at 0.8983 0.0000 0.4702; neighbours 3 Ge at 2.45–2.65 Å, 2 Ce at 3.06–3.11 Å
Ge ×2 at 0.8976 0.5000 0.0646; neighbours 3 Ge at 2.46–2.65 Å, 2 Ce at 3.05 Å
Ge ×2 at 0.5478 0.0000 0.4843; neighbours 2 Ge at 2.52 Å, 6 Ce at 3.07–3.37 Å
Ge ×2 at 0.6178 0.5000 0.4968; neighbours 1 Cu at 2.35 Å, 2 Ge at 2.52 Å, 6 Ce at 3.11–3.27 Å
Volume 183.4 Å³ per formula unit, formation energy -459 kJ/mol

CeCuGe
Space group P-6m2 (No. 187), 3 atoms in the conventional cell
Cell: a = 4.175 Å, c = 4.082 Å
Ce ×1 at 0.3333 0.6667 0.5000; neighbours 6 Ge at 3.16 Å, 6 Cu at 3.16 Å, 8 Ce at 4.08–4.17 Å
Cu ×1 at 0.6667 0.3333 0.0000; neighbours 3 Ge at 2.41 Å, 6 Ce at 3.16 Å
Ge ×1 at 0.0000 0.0000 0.0000; neighbours 3 Cu at 2.41 Å, 6 Ce at 3.16 Å
Volume 61.6 Å³ per formula unit, formation energy -207 kJ/mol
Same arrangement of atoms: LaNiAs, SmNiSb, NdCuSi, CaAgP

Ce2CuGe3
Space group P-6m2 (No. 187), 6 atoms in the conventional cell
Cell: a = 4.236 Å, c = 8.083 Å
Ce ×2 at 0.6667 0.3333 0.7453; neighbours 9 Ge at 3.15–3.20 Å, 3 Cu at 3.15 Å, 8 Ce at 3.96–4.24 Å
Cu ×1 at 0.0000 0.0000 0.5000; neighbours 3 Ge at 2.45 Å, 6 Ce at 3.15 Å
Ge ×1 at 0.0000 0.0000 0.0000; neighbours 3 Ge at 2.45 Å, 6 Ce at 3.20 Å
Ge ×1 at 0.3333 0.6667 0.5000; neighbours 3 Cu at 2.45 Å, 6 Ce at 3.15 Å
Ge ×1 at 0.3333 0.6667 0.0000; neighbours 3 Ge at 2.45 Å, 6 Ce at 3.20 Å
Volume 125.6 Å³ per formula unit, formation energy -432 kJ/mol
Same arrangement of atoms: Nd2NiGe3, Th2NiSi3